# Relaxed crystal structures (calculated, from a machine-learned potential, ±1.2 kcal/mol per atom)

La13Al12Si18N36O18
Space group R3m (No. 160), 291 atoms in the conventional cell
Cell: a = 19.008 Å, c = 11.606 Å
La ×18; neighbours 5 O at 2.48–3.06 Å, 5 N at 2.61–2.92 Å
La ×9; neighbours 5 O at 2.48–3.08 Å, 5 N at 2.57–3.05 Å
La ×9; neighbours 5 O at 2.48–3.16 Å, 5 N at 2.56–2.93 Å
La ×3; neighbours 3 N at 2.80 Å
Al ×18; neighbours 1 O at 1.81 Å, 3 N at 1.82–1.87 Å
Al ×9; neighbours 1 O at 1.79 Å, 3 N at 1.83–1.88 Å
Al ×9; neighbours 1 O at 1.79 Å, 3 N at 1.81–1.87 Å
Si ×9; neighbours 4 N at 1.71–1.73 Å
Si ×9; neighbours 4 N at 1.71–1.73 Å
Si ×18; neighbours 1 O at 1.64 Å, 3 N at 1.72–1.74 Å
Si ×9; neighbours 1 O at 1.65 Å, 3 N at 1.72–1.74 Å
Si ×9; neighbours 1 O at 1.65 Å, 3 N at 1.72–1.74 Å
N ×18; neighbours 2 Si at 1.72 Å, 3 La at 2.61–2.93 Å
N ×9; neighbours 2 Si at 1.72 Å, 3 La at 2.56–2.92 Å
N ×9; neighbours 2 Si at 1.72 Å, 3 La at 2.57–2.90 Å
N ×18; neighbours 2 Si at 1.74 Å, 1 Al at 1.87 Å, 1 La at 2.62 Å
N ×9; neighbours 2 Si at 1.74 Å, 1 Al at 1.87 Å, 1 La at 2.64 Å
N ×9; neighbours 2 Si at 1.74 Å, 1 Al at 1.88 Å, 1 La at 2.59 Å
N ×18; neighbours 1 Si at 1.71 Å, 2 Al at 1.81 Å, 1 La at 2.89 Å
N ×9; neighbours 1 Si at 1.72 Å, 2 Al at 1.83 Å, 2 La at 2.80–3.05 Å
N ×9; neighbours 1 Si at 1.71 Å, 2 Al at 1.82 Å, 1 La at 2.78 Å
O ×18; neighbours 1 Si at 1.64 Å, 1 Al at 1.81 Å, 3 La at 2.62–3.16 Å
O ×9; neighbours 1 Si at 1.65 Å, 1 Al at 1.79 Å, 3 La at 2.68–3.08 Å
O ×9; neighbours 1 Si at 1.65 Å, 1 Al at 1.79 Å, 3 La at 2.63–3.06 Å
O ×18; neighbours 4 La at 2.48 Å
Volume 1210.5 Å³ per formula unit, formation energy -4650 kcal/mol

CaAl2O4F4
Space group C2/c (No. 15), 44 atoms in the conventional cell
Cell: a = 6.924 Å, b = 10.124 Å, c = 8.548 Å, β = 99.70 °
Ca ×4; neighbours 6 F at 2.25–2.93 Å, 2 O at 2.47 Å
Al ×4; neighbours 2 F at 1.78 Å, 4 O at 1.85–1.88 Å
Al ×4; neighbours 2 F at 1.71 Å, 4 O at 1.82–1.95 Å
O ×8; neighbours 1 O at 1.57 Å, 2 Al at 1.85–1.95 Å, 1 Ca at 2.47 Å
O ×8; neighbours 1 O at 1.57 Å, 2 Al at 1.82–1.88 Å
F ×8; neighbours 1 Al at 1.78 Å, 2 Ca at 2.25–2.93 Å
F ×8; neighbours 1 Al at 1.71 Å, 1 Ca at 2.27 Å
Volume 147.7 Å³ per formula unit, formation energy -721 kcal/mol

Na5Zr2Sn2Si3P3O24
Space group P1 (No. 1), 117 atoms in the conventional cell
Cell: a = 8.905 Å, b = 8.912 Å, c = 22.196 Å, α = 89.91 °, β = 89.80 °, γ = 60.04 °
Na: neighbours 6 to 8 O at 2.33–2.99 Å
Zr: neighbours 6 O at 1.97–2.20 Å
Si: neighbours 4 O at 1.60–1.65 Å
Sn: neighbours 6 O at 1.93–2.14 Å
P: neighbours 4 O at 1.51–1.55 Å
O: neighbours 0 to 1 P at 1.51–1.55 Å, 0 to 1 Zr at 1.97–2.20 Å, 0 to 3 Na at 2.33–2.99 Å, 0 to 1 Si at 1.60–1.65 Å, 0 to 1 Sn at 1.93–2.14 Å
Volume 508.7 Å³ per formula unit, formation energy -2491 kcal/mol

TmPd2Zn
Space group Fm-3m (No. 225), 16 atoms in the conventional cell
Cell: a = 6.475 Å
Tm ×4; neighbours 8 Pd at 2.80 Å, 6 Zn at 3.24 Å, 12 Tm at 4.58 Å
Zn ×4; neighbours 8 Pd at 2.80 Å, 6 Tm at 3.24 Å
Pd ×8; neighbours 4 Zn at 2.80 Å, 4 Tm at 2.80 Å, 6 Pd at 3.24 Å
Volume 67.9 Å³ per formula unit, formation energy -75 kcal/mol
Same arrangement of atoms: ErPd2Sn, YbRh2Pb, ScPaTc2, LuThRu2

Li4RuH6
Space group R-3c (No. 167), 66 atoms in the conventional cell
Cell: a = 8.048 Å, c = 9.824 Å
Li ×6; neighbours 6 H at 2.02 Å
Li ×18; neighbours 8 H at 2.08–2.31 Å
H ×36; neighbours 1 Ru at 1.71 Å, 5 Li at 2.02–2.31 Å
Ru ×6; neighbours 6 H at 1.71 Å
Volume 91.8 Å³ per formula unit, formation energy -113 kcal/mol
Same arrangement of atoms: Ca4SnS6, Cs4PbI6, Ba4PdO6, Rb4TmI6

NaBaBiHfO6
Space group F-43m (No. 216), 40 atoms in the conventional cell
Cell: a = 8.246 Å
Ba ×4; neighbours 12 O at 2.92 Å
Na ×4; neighbours 12 O at 2.92 Å
Hf ×4; neighbours 6 O at 2.06 Å
Bi ×4; neighbours 6 O at 2.06 Å
O ×24; neighbours 1 Hf at 2.06 Å, 1 Bi at 2.06 Å, 2 Na at 2.92 Å, 2 Ba at 2.92 Å
Volume 140.2 Å³ per formula unit, formation energy -567 kcal/mol
Same arrangement of atoms: KSrPrBiO6, KLaZrNbO6, CaEuInFeO6, KLaVWO6

Al2Fe3Si3O12
Space group Ia-3d (No. 230), 160 atoms in the conventional cell
Cell: a = 11.470 Å
Al ×16; neighbours 6 O at 1.88 Å
Fe ×24; neighbours 8 O at 2.21–2.35 Å
Si ×24; neighbours 4 O at 1.63 Å
O ×96; neighbours 1 Si at 1.63 Å, 1 Al at 1.88 Å, 2 Fe at 2.21–2.35 Å
Volume 188.6 Å³ per formula unit, formation energy -1270 kcal/mol
Same arrangement of atoms: Ca3W2Si3O12, Nd3Tm2Ga3O12, Li3Ho3Te2O12, Ca3Al2Si3O12

Nb2O5
Space group C2/m (No. 12), 14 atoms in the conventional cell
Cell: a = 12.770 Å, b = 3.817 Å, c = 3.984 Å, β = 90.77 °
Nb ×4; neighbours 6 O at 1.76–2.22 Å
O ×4; neighbours 2 Nb at 1.76–2.22 Å
O ×2; neighbours 2 Nb at 1.90 Å
O ×4; neighbours 3 Nb at 1.99–2.17 Å
Volume 97.1 Å³ per formula unit, formation energy -456 kcal/mol